## Relaxed crystal structures (computed, ±1.2 kcal/mol per atom)

### Eu2AgGa7
Space group P-4m2 (No. 115), 10 atoms in the conventional cell
Cell: a = 4.312 Å, c = 10.824 Å
Eu ×2; neighbours 14 Ga at 3.28–3.48 Å, 2 Ag at 3.48 Å, 4 Eu at 4.31 Å
Ga ×2; neighbours 3 Ga at 2.47–2.60 Å, 2 Ag at 2.60 Å, 4 Eu at 3.30 Å
Ga ×2; neighbours 5 Ga at 2.47–2.61 Å, 4 Eu at 3.28 Å
Ga ×1; neighbours 8 Ga at 2.61–3.05 Å, 4 Eu at 3.44 Å
Ga ×1; neighbours 4 Ga at 2.60 Å, 4 Ag at 3.05 Å, 4 Eu at 3.48 Å
Ga ×1; neighbours 8 Ga at 2.61–3.05 Å, 4 Eu at 3.44 Å
Ag ×1; neighbours 8 Ga at 2.60–3.05 Å, 4 Eu at 3.48 Å
Volume 201.2 Å³ per formula unit, formation energy -112 kcal/mol
Same arrangement of atoms: LiEu2Ga7, Ca2AgGa7

---

### EuAg4Ga
Space group Cmmm (No. 65), 12 atoms in the conventional cell
Cell: a = 5.746 Å, b = 9.346 Å, c = 4.550 Å
Eu ×2; neighbours 14 Ag at 3.20–3.56 Å, 4 Ga at 3.66 Å, 2 Eu at 4.55 Å
Ga ×2; neighbours 8 Ag at 2.71–2.74 Å, 4 Eu at 3.66 Å
Ag ×4; neighbours 2 Ga at 2.71 Å, 7 Ag at 2.83–3.36 Å, 3 Eu at 3.20–3.23 Å
Ag ×4; neighbours 2 Ga at 2.74 Å, 6 Ag at 2.83–2.87 Å, 4 Eu at 3.56 Å
Volume 122.2 Å³ per formula unit, formation energy -30 kcal/mol

---

### EuAgGa
Space group C2/m (No. 12), 12 atoms in the conventional cell
Cell: a = 10.633 Å, b = 4.740 Å, c = 7.644 Å, β = 133.60 °
Eu ×4; neighbours 6 Ag at 3.20–3.52 Å, 6 Ga at 3.25–3.44 Å, 6 Eu at 3.77–4.74 Å
Ga ×4; neighbours 1 Ga at 2.56 Å, 3 Ag at 2.70–2.89 Å, 6 Eu at 3.25–3.44 Å
Ag ×4; neighbours 3 Ga at 2.70–2.89 Å, 1 Ag at 2.92 Å, 6 Eu at 3.20–3.52 Å
Volume 69.7 Å³ per formula unit, formation energy -28 kcal/mol

---

### EuAg2Ge2
Space group I4/mmm (No. 139), 10 atoms in the conventional cell
Cell: a = 4.357 Å, c = 10.760 Å
Eu ×2; neighbours 8 Ge at 3.31 Å, 8 Ag at 3.46 Å, 4 Eu at 4.36 Å
Ag ×4; neighbours 4 Ge at 2.63 Å, 4 Ag at 3.08 Å, 4 Eu at 3.46 Å
Ge ×4; neighbours 1 Ge at 2.42 Å, 4 Ag at 2.63 Å, 4 Eu at 3.31 Å
Volume 102.1 Å³ per formula unit, formation energy -43 kcal/mol
Same arrangement of atoms: CeMn2Ge2, YCu2Ge2, EuZn2Si2, CaIr2Ge2

---

### EuAgHg2
Space group Fm-3m (No. 225), 16 atoms in the conventional cell
Cell: a = 7.207 Å
Eu ×4; neighbours 8 Hg at 3.12 Å, 6 Ag at 3.60 Å
Ag ×4; neighbours 8 Hg at 3.12 Å, 6 Eu at 3.60 Å
Hg ×8; neighbours 4 Eu at 3.12 Å, 4 Ag at 3.12 Å
Volume 93.6 Å³ per formula unit, formation energy -36 kcal/mol
Same arrangement of atoms: Li2AgPb, CaHg2In, Li2CaGa, GdErHg2

---

### Eu2AgHg
Space group Fm-3m (No. 225), 16 atoms in the conventional cell
Cell: a = 7.676 Å
Eu ×8; neighbours 4 Hg at 3.32 Å, 4 Ag at 3.32 Å, 6 Eu at 3.84 Å
Ag ×4; neighbours 8 Eu at 3.32 Å
Hg ×4; neighbours 8 Eu at 3.32 Å
Volume 113.1 Å³ per formula unit, formation energy -40 kcal/mol
Same arrangement of atoms: Sr2AuSb, Dy2CdTl, Eu2AuBi, Nd2AgZn

---

### LaEuAg2
Space group Fm-3m (No. 225), 16 atoms in the conventional cell
Cell: a = 7.573 Å
La ×4; neighbours 8 Ag at 3.28 Å, 6 Eu at 3.79 Å
Eu ×4; neighbours 8 Ag at 3.28 Å, 6 La at 3.79 Å
Ag ×8; neighbours 4 Eu at 3.28 Å, 4 La at 3.28 Å
Volume 108.6 Å³ per formula unit, formation energy -21 kcal/mol
Same arrangement of atoms: Li2SrCa, NaAcTe2, Mg2HoSc, LiDyIn2

---

### AgEuO2
Space group R-3m (No. 166), 12 atoms in the conventional cell
Cell: a = 3.596 Å, c = 18.464 Å
Eu ×3; neighbours 6 O at 2.32 Å
Ag ×3; neighbours 2 O at 2.05 Å
O ×6; neighbours 1 Ag at 2.05 Å, 3 Eu at 2.32 Å
Volume 68.9 Å³ per formula unit, formation energy -204 kcal/mol
Same arrangement of atoms: AgSmO2